Crystal structures (calculated, ±0.07 eV per atom)

### Ba2GdBiO6
Space group Fm-3m (No. 225), 40 atoms in the conventional cell
Cell: a = 8.607 Å
Ba ×8 at 0.2500 0.2500 0.2500
Gd ×4 at 0.5000 0.0000 0.0000
Bi ×4 at 0.0000 0.5000 0.5000
O ×24 at 0.2408 0.0000 0.0000
Volume 159.4 Å³ per formula unit, formation energy -26.84 eV per formula unit
Same arrangement of atoms: Cs2LiPrI6, Eu2HfVO6, Cs2AgTaI6, CaY2SnO6

### YThFe14B
Space group P4_2/mnm (No. 136), 68 atoms in the conventional cell
Cell: a = 8.723 Å, c = 12.032 Å
Y ×4 at 0.2283 0.7717 0.5000
Th ×4 at 0.6436 0.6436 0.5000
Fe ×16 at 0.9342 0.7251 0.3715
Fe ×16 at 0.1404 0.5374 0.3253
Fe ×8 at 0.1824 0.8176 0.2560
Fe ×8 at 0.4020 0.5980 0.3000
Fe ×4 at 0.5000 0.5000 0.1164
Fe ×4 at 0.0000 0.5000 0.5000
B ×4 at 0.8766 0.8766 0.5000
Volume 228.9 Å³ per formula unit, formation energy -1.28 eV per formula unit
Same arrangement of atoms: DyTmFe14B, YErFe14B, NdYCo14B, DyThFe14B

### Yb2CdGa
Space group Fm-3m (No. 225), 16 atoms in the conventional cell
Cell: a = 7.357 Å
Yb ×8 at 0.2500 0.2500 0.2500
Cd ×4 at 0.0000 0.0000 0.5000
Ga ×4 at 0.5000 0.0000 0.5000
Volume 99.5 Å³ per formula unit, formation energy -1.66 eV per formula unit
Same arrangement of atoms: Y2IrAu, Dy2HgIn

Crystal structures (±1.2 kcal/mol per atom)

Sr2GdBiO6
Space group Pn-3 (No. 201), 40 atoms in the conventional cell, origin choice 2
Cell: a = 8.441 Å
Sr ×2 at 0.2500 0.2500 0.2500; neighbours 12 O at 2.98 Å
Sr ×6 at 0.7500 0.7500 0.2500; neighbours 8 O at 2.52–3.07 Å
Gd ×4 at 0.0000 0.0000 0.0000; neighbours 6 O at 2.25 Å
Bi ×4 at 0.5000 0.5000 0.5000; neighbours 6 O at 2.08 Å
O ×24 at 0.9647 0.0429 0.2603; neighbours 1 Bi at 2.08 Å, 1 Gd at 2.25 Å, 3 Sr at 2.52–3.07 Å
Volume 150.4 Å³ per formula unit, formation energy −611 kcal/mol

CoTiN2
Space group Pnma (No. 62), 16 atoms in the conventional cell
Cell: a = 5.944 Å, b = 4.149 Å, c = 6.837 Å
Ti ×4 at 0.5947 0.7500 0.1290; neighbours 5 N at 1.94–2.08 Å
Co ×4 at 0.5811 0.7500 0.6358; neighbours 5 N at 1.98–2.08 Å
N ×4 at 0.5851 0.2500 0.1130; neighbours 3 Ti at 1.97–2.08 Å, 2 Co at 1.98 Å
N ×4 at 0.5746 0.2500 0.6282; neighbours 2 Ti at 1.94–1.97 Å, 3 Co at 2.03–2.08 Å
Volume 42.2 Å³ per formula unit, formation energy −66 kcal/mol

GaNb3Si3S3O24
Space group P1 (No. 1), 102 atoms in the conventional cell
Cell: a = 8.590 Å, b = 8.608 Å, c = 22.157 Å, α = 90.92 °, β = 90.27 °, γ = 119.87 °
Nb: neighbours 6 O at 1.81–2.24 Å
Ga: neighbours 5 to 6 O at 1.79–2.18 Å
Si: neighbours 4 O at 1.55–1.69 Å
S: neighbours 4 O at 1.42–1.52 Å
O: neighbours 0 to 1 S at 1.42–1.52 Å, 0 to 1 Ga at 1.79–2.18 Å, 0 to 1 Si at 1.55–1.69 Å, 0 to 1 Nb at 1.81–2.24 Å
Volume 473.5 Å³ per formula unit, formation energy −1840 kcal/mol

Lowest-energy products of mixtures of solids, 0 K

GdBr3 + ScBr3: no products of lower energy found
CCl3 + ZnCl2: no products of lower energy found
DyI3 + AcI3: no products of lower energy found
Be3N2 + AlN: no products of lower energy found

GdBr3 + YbBr3: no products of lower energy found

WO2 + Zr = W + ZrO2
Formation energies (kcal/mol): WO2 -142; Zr 0; W 0; ZrO2 -263.
ΔE = 1×(0) + 1×(-263) − 1×(-142) − 1×(0) = -121 ± 1.8 kcal/mol

Np2O5 + Sm2O3: no products of lower energy found

YbCl3 + EuCl3: no products of lower energy found

6 GeBr2 + Tc = 3 GeBr4 + TcGe3
Formation energies (kcal/mol): GeBr2 -39.9; Tc 0.0; GeBr4 -82.5; TcGe3 -3.9.
ΔE = 3×(-82.5) + 1×(-3.9) − 6×(-39.9) − 1×(0.0) ≈ -12 ± 9 kcal/mol

Zr3N4 + GdN: no products of lower energy found

Ag2Se + 2 Na = 2 Ag + Na2Se
Formation energies (kcal/mol): Ag2Se -10; Na 0; Ag 0; Na2Se -88.
ΔE = 2×(0) + 1×(-88) − 1×(-10) − 2×(0) = -78 ± 4 kcal/mol

3 CdCl2 + 2 Ti = 3 Cd + 2 TiCl3
Formation energies (kcal/mol): CdCl2 -94.2475; Ti 0.0000; Cd 0.0000; TiCl3 -172.6211.
ΔE = 3×(0.0000) + 2×(-172.6211) − 3×(-94.2475) − 2×(0.0000) ≈ -62 ± 5 kcal/mol